Relaxed crystal structures (calculated, machine-learned potential, ±0.7 kcal/mol per atom)

K3AgSn3Se8
Space group P4/nbm (No. 125), 30 atoms in the conventional cell
Cell: a = 8.015 Å, c = 13.387 Å
K ×4; neighbours 8 Se at 3.30–3.44 Å
K ×2; neighbours 8 Se at 3.46 Å
Ag ×2; neighbours 4 Se at 2.76 Å
Sn ×4; neighbours 4 Se at 2.48–2.62 Å
Sn ×2; neighbours 4 Se at 2.53 Å
Se ×8; neighbours 1 Sn at 2.48 Å, 1 Ag at 2.76 Å, 4 K at 3.44–3.46 Å
Se ×8; neighbours 2 Sn at 2.53–2.62 Å, 2 K at 3.30 Å
Volume 430.0 Å³ per formula unit, formation energy -276 kcal/mol
Same arrangement of atoms: K3NaSn3Se8

K3Ag3Ta2Se8
Space group C2/c (No. 15), 64 atoms in the conventional cell
Cell: a = 24.991 Å, b = 6.068 Å, c = 14.265 Å, β = 119.69 °
K ×8; neighbours 9 Se at 3.33–4.08 Å
K ×4; neighbours 8 Se at 3.39–3.71 Å
Ta ×8; neighbours 4 Se at 2.39–2.44 Å
Ag ×4; neighbours 4 Se at 2.63 Å
Ag ×8; neighbours 4 Se at 2.62–2.66 Å
Se ×8; neighbours 1 Ta at 2.39 Å, 1 Ag at 2.63 Å, 4 K at 3.33–4.08 Å
Se ×8; neighbours 1 Ta at 2.43 Å, 2 Ag at 2.63–2.66 Å, 3 K at 3.39–4.04 Å
Se ×8; neighbours 1 Ta at 2.44 Å, 2 Ag at 2.62 Å, 2 K at 3.44–3.52 Å
Se ×8; neighbours 1 Ta at 2.40 Å, 1 Ag at 2.66 Å, 4 K at 3.38–3.55 Å
Volume 469.8 Å³ per formula unit, formation energy -327 kcal/mol